## Mixtures of solids and their lowest-energy products at 0 K (calculated, from a machine-learned potential)

TiTe2 + Tm2Te3: no products of lower energy found
BI3 + Al = B + AlI3   -2.72 ± 0.1 eV

KI + GeI4: no products of lower energy found

RhI3 + Sm = Rh + SmI3
Formation energies (kJ/mol): RhI3 -129; Sm 0; Rh 0; SmI3 -587.
ΔE = 1×(0) + 1×(-587) − 1×(-129) − 1×(0) = -458 ± 10 kJ/mol

8 RbF + 16 CrF3 = 3 Rb2Cr5F17 + Rb2CrF5
Formation energies (kJ/mol): RbF -557.6; CrF3 -1148.1; Rb2Cr5F17 -7011.0; Rb2CrF5 -2393.0.
ΔE = 3×(-7011.0) + 1×(-2393.0) − 8×(-557.6) − 16×(-1148.1) ≈ -596 ± 30 kJ/mol

LaBr3 + PbBr2: no products of lower energy found

PrBr3 + TmBr3: no products of lower energy found

As2S3 + Lu2S3: no products of lower energy found
ThI4 + CdI2: no products of lower energy found
RbBr + Rh: no products of lower energy found
CaI2 + AsI3: no products of lower energy found
5 PtSe2 + 3 Ir ⟶ 3 IrSe2 + Pt5Se4   -16 ± 70 kJ/mol
TlI3 + YI3: no products of lower energy found
3 PdF2 + 4 Hg ⟶ 3 HgF2 + Pd3Hg   -350 ± 20 kJ/mol
EuI2 + PmI3: no products of lower energy found
EuSe + Tb2Se3 ⟶ Tb2EuSe4   -6 ± 20 kJ/mol
Tl2O3 + SrO ⟶ Tl2SrO4   -59 ± 11 kJ/mol